## Crystal structures (computed, machine-learned potential, ±3 kJ/mol per atom)

CaHf8N8O4
Space group P1 (No. 1), 21 atoms in the conventional cell
Cell: a = 5.434 Å, b = 5.584 Å, c = 10.238 Å, α = 85.68 °, β = 87.91 °, γ = 60.95 °
Ca ×1 at 0.3814 0.2430 0.6337; neighbours 1 O at 2.31 Å, 6 N at 2.38–3.17 Å
Hf ×1 at 0.4040 0.2639 0.2726; neighbours 4 N at 2.11–2.29 Å, 2 O at 2.12–2.18 Å
Hf ×1 at 0.0587 0.9509 0.8003; neighbours 4 N at 2.07–2.31 Å, 2 O at 2.18–2.99 Å
Hf ×1 at 0.4621 0.2334 0.9584; neighbours 4 N at 2.08–2.26 Å, 2 O at 2.13–2.81 Å
Hf ×1 at 0.0690 0.9061 0.5046; neighbours 4 N at 2.05–2.22 Å, 2 O at 2.07–2.26 Å
Hf ×1 at 0.7384 0.5437 0.4638; neighbours 4 N at 2.12–2.51 Å, 2 O at 2.14–2.23 Å
Hf ×1 at 0.0772 0.9386 0.2101; neighbours 4 N at 2.03–2.40 Å, 2 O at 2.12–2.47 Å
Hf ×1 at 0.7263 0.6224 0.0612; neighbours 3 N at 2.04–2.14 Å, 2 O at 2.07–2.29 Å
Hf ×1 at 0.7289 0.5577 0.7671; neighbours 4 N at 2.13–2.31 Å, 2 O at 2.13–2.18 Å
N ×1 at 0.0628 0.2154 0.3609; neighbours 4 Hf at 2.14–2.24 Å
N ×1 at 0.4010 0.9765 0.1248; neighbours 4 Hf at 2.03–2.29 Å
N ×1 at 0.3867 0.7969 0.6366; neighbours 4 Hf at 2.05–2.51 Å, 2 Ca at 2.48–3.11 Å
N ×1 at 0.3686 0.5947 0.3738; neighbours 4 Hf at 2.11–2.40 Å, 1 Ca at 3.17 Å
N ×1 at 0.7724 0.8405 0.8920; neighbours 4 Hf at 2.10–2.21 Å
N ×1 at 0.7127 0.2556 0.1243; neighbours 4 Hf at 2.08–2.26 Å
N ×1 at 0.8243 0.2315 0.6189; neighbours 4 Hf at 2.07–2.31 Å, 2 Ca at 2.38–3.07 Å
N ×1 at 0.1361 0.2620 0.8469; neighbours 3 Hf at 2.07–2.16 Å, 1 Ca at 2.50 Å
O ×1 at 0.0887 0.5836 0.1419; neighbours 4 Hf at 2.07–2.81 Å
O ×1 at 0.7388 0.9185 0.3717; neighbours 4 Hf at 2.12–2.47 Å
O ×1 at 0.4152 0.6316 0.9133; neighbours 4 Hf at 2.13–2.29 Å
O ×1 at 0.9536 0.6402 0.6048; neighbours 4 Hf at 2.07–2.99 Å, 1 Ca at 2.31 Å
Volume 270.8 Å³ per formula unit, formation energy -4427 kJ/mol

CaHf8N8O4
Space group P1 (No. 1), 21 atoms in the conventional cell
Cell: a = 5.740 Å, b = 5.823 Å, c = 10.110 Å, α = 90.03 °, β = 105.87 °, γ = 117.87 °
Ca ×1 at 0.7464 0.1063 0.6124; neighbours 1 O at 2.20 Å, 4 N at 2.27–2.56 Å
Hf ×1 at 0.1457 0.8299 0.6862; neighbours 1 O at 1.96 Å, 3 N at 2.00–2.08 Å
Hf ×1 at 0.1933 0.9949 0.3348; neighbours 4 N at 2.01–2.99 Å, 2 O at 2.11–2.25 Å
Hf ×1 at 0.2600 0.5129 0.9285; neighbours 5 N at 2.06–2.45 Å, 1 O at 2.09 Å
Hf ×1 at 0.4724 0.6371 0.2571; neighbours 4 N at 2.09–2.34 Å, 2 O at 2.14–2.54 Å
Hf ×1 at 0.3928 0.4222 0.6021; neighbours 2 O at 1.96–2.91 Å, 3 N at 2.00–2.18 Å
Hf ×1 at 0.0214 0.9218 0.0046; neighbours 2 O at 2.08–2.18 Å, 4 N at 2.11–2.36 Å
Hf ×1 at 0.6312 0.2463 0.9424; neighbours 4 N at 2.06–2.55 Å, 1 O at 2.08 Å
Hf ×1 at 0.8235 0.3084 0.2537; neighbours 2 O at 2.03–2.25 Å, 4 N at 2.09–2.43 Å
N ×1 at 0.1529 0.4904 0.6884; neighbours 3 Hf at 2.00–2.32 Å, 1 Ca at 2.27 Å
N ×1 at 0.8962 0.1605 0.8782; neighbours 3 Hf at 2.06–2.12 Å, 1 Ca at 2.56 Å
N ×1 at 0.5732 0.0149 0.3489; neighbours 3 Hf at 2.09–2.13 Å, 1 Ca at 2.53 Å
N ×1 at 0.3019 0.0419 0.5438; neighbours 3 Hf at 2.01–2.07 Å, 1 Ca at 2.30 Å
N ×1 at 0.0907 0.5898 0.1125; neighbours 6 Hf at 2.17–2.99 Å
N ×1 at 0.2760 0.8775 0.9021; neighbours 4 Hf at 2.08–2.11 Å
N ×1 at 0.2426 0.3872 0.3763; neighbours 4 Hf at 2.09–2.21 Å
N ×1 at 0.4251 0.3097 0.1018; neighbours 5 Hf at 2.30–2.38 Å
O ×1 at 0.6391 0.5986 0.9005; neighbours 4 Hf at 2.08–2.91 Å
O ×1 at 0.7531 0.7322 0.6267; neighbours 2 Hf at 1.96 Å, 1 Ca at 2.20 Å
O ×1 at 0.8383 0.9678 0.1587; neighbours 4 Hf at 2.18–2.54 Å
O ×1 at 0.8565 0.6368 0.3461; neighbours 3 Hf at 2.03–2.14 Å
Volume 284.1 Å³ per formula unit, formation energy -4204 kJ/mol

CaHf8N8O4
Space group P1 (No. 1), 21 atoms in the conventional cell
Cell: a = 5.441 Å, b = 5.500 Å, c = 10.649 Å, α = 76.13 °, β = 75.31 °, γ = 60.71 °
Ca ×1 at 0.5132 0.4828 0.5003; neighbours 2 O at 2.25 Å, 4 N at 2.31 Å
Hf ×1 at 0.4073 0.4287 0.7590; neighbours 2 O at 2.07–2.33 Å, 4 N at 2.08–2.38 Å
Hf ×1 at 0.9052 0.9544 0.2206; neighbours 4 N at 2.06–2.24 Å, 2 O at 2.21–2.52 Å
Hf ×1 at 0.3189 0.2958 0.0401; neighbours 4 N at 2.03–2.28 Å, 2 O at 2.16–2.60 Å
Hf ×1 at 0.1824 0.1561 0.4609; neighbours 4 N at 2.04–2.40 Å, 2 O at 2.17–2.50 Å
Hf ×1 at 0.8282 0.8081 0.5377; neighbours 4 N at 2.08–2.45 Å, 2 O at 2.10–2.35 Å
Hf ×1 at 0.0492 0.0939 0.7753; neighbours 4 N at 2.08–2.29 Å, 2 O at 2.19–2.39 Å
Hf ×1 at 0.6766 0.6859 0.9589; neighbours 2 O at 2.07–2.33 Å, 4 N at 2.09–2.39 Å
Hf ×1 at 0.5786 0.5913 0.2417; neighbours 4 N at 2.07–2.41 Å, 2 O at 2.12–2.30 Å
N ×1 at 0.8327 0.4261 0.6269; neighbours 4 Hf at 2.08–2.40 Å, 1 Ca at 2.32 Å
N ×1 at 0.6765 0.0799 0.8811; neighbours 4 Hf at 2.08–2.26 Å
N ×1 at 0.8885 0.1727 0.3677; neighbours 4 Hf at 2.04–2.45 Å, 1 Ca at 2.31 Å
N ×1 at 0.1408 0.8228 0.6199; neighbours 4 Hf at 2.14–2.34 Å, 1 Ca at 2.31 Å
N ×1 at 0.3168 0.9215 0.1199; neighbours 4 Hf at 2.03–2.31 Å
N ×1 at 0.0672 0.3738 0.8801; neighbours 4 Hf at 2.08–2.28 Å
N ×1 at 0.5867 0.8580 0.3749; neighbours 4 Hf at 2.13–2.32 Å, 1 Ca at 2.33 Å
N ×1 at 0.6305 0.3162 0.1182; neighbours 4 Hf at 2.06–2.39 Å
O ×1 at 0.3641 0.7086 0.8727; neighbours 4 Hf at 2.07–2.60 Å
O ×1 at 0.4524 0.1182 0.6289; neighbours 4 Hf at 2.10–2.50 Å, 1 Ca at 2.26 Å
O ×1 at 0.9294 0.6369 0.1179; neighbours 4 Hf at 2.12–2.33 Å
O ×1 at 0.1952 0.5520 0.3784; neighbours 4 Hf at 2.17–2.52 Å, 1 Ca at 2.25 Å
Volume 266.3 Å³ per formula unit, formation energy -4163 kJ/mol

Na14Ca5Hf3P12O48
Space group P1 (No. 1), 246 atoms in the conventional cell
Cell: a = 9.072 Å, b = 15.781 Å, c = 21.960 Å, α = 90.43 °, β = 90.73 °, γ = 90.65 °
Na: neighbours 5 to 9 O at 2.20–3.05 Å
Ca: neighbours 6 to 8 O at 2.18–3.07 Å
Hf: neighbours 6 O at 2.01–2.18 Å
P: neighbours 4 O at 1.50–1.60 Å
O: neighbours 1 P at 1.50–1.60 Å, 0 to 2 Ca at 2.18–3.07 Å, 0 to 4 Na at 2.20–3.05 Å, 0 to 1 Hf at 2.01–2.18 Å
Volume 1047.9 Å³ per formula unit, formation energy -22848 kJ/mol

Na3CaHfP3O12
Space group Cc (No. 9), 240 atoms in the conventional cell
Cell: a = 15.659 Å, b = 8.985 Å, c = 21.987 Å, β = 90.52 °
Na ×4 at 0.4995 0.4858 0.5087; neighbours 6 O at 2.22–2.64 Å
Na ×4 at 0.1658 0.4920 0.1753; neighbours 6 O at 2.50–2.65 Å
Na ×4 at 0.3296 0.9984 0.8314; neighbours 6 O at 2.38–2.57 Å
Na ×4 at 0.3264 0.6445 0.7780; neighbours 6 O at 2.23–2.82 Å
Na ×4 at 0.0082 0.6514 0.7589; neighbours 7 O at 2.29–2.82 Å
Na ×4 at 0.3513 0.6872 0.4114; neighbours 7 O at 2.36–2.69 Å
Na ×4 at 0.1667 0.1706 0.4191; neighbours 8 O at 2.30–2.98 Å
Na ×4 at 0.0097 0.6899 0.0795; neighbours 8 O at 2.27–3.03 Å
Na ×4 at 0.3349 0.6325 0.0934; neighbours 7 O at 2.34–2.64 Å
Ca ×4 at 0.0074 0.9905 0.6509; neighbours 6 O at 2.21–2.40 Å
Ca ×4 at 0.1605 0.5473 0.3226; neighbours 6 O at 2.20–2.47 Å
Ca ×4 at 0.3334 0.9957 0.9747; neighbours 6 O at 2.16–2.41 Å
Hf ×4 at 0.0156 0.9775 0.3551; neighbours 7 O at 2.05–2.29 Å
Hf ×4 at 0.1667 0.4911 0.0189; neighbours 6 O at 2.04–2.15 Å
Hf ×4 at 0.3313 0.9999 0.6815; neighbours 6 O at 2.03–2.15 Å
P ×4 at 0.3572 0.3387 0.7518; neighbours 4 O at 1.51–1.57 Å
P ×4 at 0.1556 0.8448 0.7569; neighbours 4 O at 1.51–1.57 Å
P ×4 at 0.4895 0.7951 0.7398; neighbours 4 O at 1.50–1.57 Å
P ×4 at 0.0190 0.3436 0.4133; neighbours 4 O at 1.50–1.59 Å
P ×4 at 0.3214 0.3718 0.4190; neighbours 4 O at 1.51–1.57 Å
P ×4 at 0.1542 0.8183 0.4159; neighbours 4 O at 1.51–1.55 Å
P ×4 at 0.1866 0.8421 0.0752; neighbours 4 O at 1.50–1.57 Å
P ×4 at 0.4838 0.8686 0.0874; neighbours 4 O at 1.50–1.56 Å
P ×4 at 0.3300 0.2990 0.0741; neighbours 4 O at 1.50–1.56 Å
O ×4 at 0.3887 0.4010 0.6923; neighbours 1 P at 1.51 Å, 1 Ca at 2.23 Å, 1 Na at 2.35 Å
O ×4 at 0.0856 0.8436 0.7096; neighbours 1 P at 1.51 Å, 1 Ca at 2.21 Å, 1 Na at 2.38 Å
O ×4 at 0.0047 0.2326 0.6777; neighbours 1 P at 1.50 Å, 1 Ca at 2.25 Å, 1 Na at 2.27 Å
O ×4 at 0.1178 0.0860 0.3167; neighbours 1 P at 1.57 Å, 1 Hf at 2.06 Å, 1 Na at 2.49 Å
O ×4 at 0.4189 0.6163 0.3056; neighbours 1 P at 1.57 Å, 1 Hf at 2.24 Å, 3 Na at 2.64–2.82 Å
O ×4 at 0.4806 0.3369 0.2859; neighbours 1 P at 1.57 Å, 1 Hf at 2.05 Å, 1 Na at 2.43 Å
O ×4 at 0.0726 0.3789 0.3589; neighbours 1 P at 1.50 Å, 1 Ca at 2.20 Å, 2 Na at 2.43–2.72 Å
O ×4 at 0.2781 0.4690 0.3721; neighbours 1 P at 1.51 Å, 1 Ca at 2.24 Å, 2 Na at 2.43 Å
O ×4 at 0.1049 0.7755 0.3576; neighbours 1 P at 1.54 Å, 1 Hf at 2.29 Å, 1 Ca at 2.36 Å
O ×4 at 0.2812 0.5840 0.9815; neighbours 1 P at 1.57 Å, 1 Hf at 2.15 Å, 1 Na at 2.63 Å
O ×4 at 0.0743 0.6155 0.9717; neighbours 1 P at 1.59 Å, 1 Hf at 2.10 Å, 2 Na at 2.67 Å
O ×4 at 0.1558 0.3171 0.9597; neighbours 1 P at 1.55 Å, 1 Hf at 2.04 Å
O ×4 at 0.2238 0.8781 0.0145; neighbours 1 P at 1.50 Å, 1 Ca at 2.20 Å, 1 Na at 2.31 Å
O ×4 at 0.4347 0.9540 0.0400; neighbours 1 P at 1.50 Å, 1 Ca at 2.16 Å, 1 Na at 2.57 Å
O ×4 at 0.3262 0.2293 0.0120; neighbours 1 P at 1.50 Å, 1 Ca at 2.26 Å, 1 Na at 2.37 Å
O ×4 at 0.4490 0.0814 0.6506; neighbours 1 P at 1.56 Å, 1 Hf at 2.10 Å, 1 Na at 2.62 Å
O ×4 at 0.2538 0.1232 0.6265; neighbours 1 P at 1.57 Å, 1 Hf at 2.03 Å, 1 Na at 2.64 Å
O ×4 at 0.3276 0.8219 0.6247; neighbours 1 P at 1.56 Å, 1 Hf at 2.03 Å, 1 Na at 3.03 Å
O ×4 at 0.4779 0.2984 0.5804; neighbours 1 P at 1.51 Å, 2 Na at 2.33 Å, 1 Ca at 2.36 Å
O ×4 at 0.1014 0.0848 0.5841; neighbours 1 P at 1.50 Å, 1 Ca at 2.25 Å, 2 Na at 2.46–2.48 Å
O ×4 at 0.4094 0.6045 0.5804; neighbours 1 P at 1.52 Å, 3 Na at 2.38–2.45 Å, 1 Ca at 2.40 Å
O ×4 at 0.0058 0.1723 0.4161; neighbours 1 P at 1.55 Å, 1 Hf at 2.21 Å, 3 Na at 2.42–2.64 Å
O ×4 at 0.4184 0.4121 0.4184; neighbours 1 P at 1.56 Å, 1 Hf at 2.15 Å, 2 Na at 2.44–2.69 Å
O ×4 at 0.0970 0.9464 0.4376; neighbours 1 P at 1.54 Å, 2 Na at 2.22–2.33 Å, 1 Hf at 2.23 Å
O ×4 at 0.1867 0.3136 0.2669; neighbours 1 P at 1.52 Å, 3 Na at 2.23–2.82 Å, 1 Ca at 2.47 Å
O ×4 at 0.2670 0.6064 0.2608; neighbours 1 P at 1.51 Å, 1 Ca at 2.22 Å, 2 Na at 2.47–2.65 Å
O ×4 at 0.0562 0.5887 0.2550; neighbours 1 P at 1.51 Å, 1 Ca at 2.23 Å, 2 Na at 2.29–2.61 Å
O ×4 at 0.1748 0.6694 0.0803; neighbours 1 P at 1.57 Å, 1 Hf at 2.10 Å, 3 Na at 2.54–2.63 Å
O ×4 at 0.0786 0.4226 0.0839; neighbours 1 P at 1.56 Å, 1 Hf at 2.09 Å, 2 Na at 2.50–2.63 Å
O ×4 at 0.2502 0.3998 0.0835; neighbours 1 P at 1.56 Å, 1 Hf at 2.09 Å, 2 Na at 2.48–2.56 Å
O ×4 at 0.3107 0.7931 0.9053; neighbours 1 P at 1.52 Å, 2 Na at 2.30–2.48 Å, 1 Ca at 2.40 Å
O ×4 at 0.4324 0.0828 0.9102; neighbours 1 P at 1.51 Å, 1 Ca at 2.25 Å, 2 Na at 2.43–2.47 Å
O ×4 at 0.2442 0.1296 0.9032; neighbours 1 P at 1.51 Å, 3 Na at 2.36–2.98 Å, 1 Ca at 2.41 Å
O ×4 at 0.3579 0.1651 0.7501; neighbours 1 P at 1.56 Å, 1 Hf at 2.15 Å, 2 Na at 2.36 Å
O ×4 at 0.2323 0.9441 0.7393; neighbours 1 P at 1.55 Å, 1 Hf at 2.08 Å, 1 Na at 2.57 Å
O ×4 at 0.3992 0.8685 0.7444; neighbours 1 P at 1.57 Å, 1 Hf at 2.10 Å, 2 Na at 2.43–2.50 Å
Volume 257.8 Å³ per formula unit, formation energy -5597 kJ/mol

Na8Ca3HfP6O24
Space group P1 (No. 1), 126 atoms in the conventional cell
Cell: a = 9.098 Å, b = 9.137 Å, c = 21.912 Å, α = 89.97 °, β = 89.79 °, γ = 60.28 °
Na: neighbours 5 to 8 O at 2.20–3.04 Å
Ca: neighbours 6 to 8 O at 2.23–3.12 Å
Hf: neighbours 6 O at 1.98–2.19 Å
P: neighbours 4 O at 1.50–1.60 Å
O: neighbours 1 P at 1.50–1.60 Å, 0 to 2 Ca at 2.23–3.12 Å, 0 to 4 Na at 2.20–3.04 Å, 0 to 1 Hf at 1.98–2.19 Å
Volume 527.3 Å³ per formula unit, formation energy -11584 kJ/mol

Na6CaHf7P12O48
Space group P1 (No. 1), 222 atoms in the conventional cell
Cell: a = 8.851 Å, b = 15.359 Å, c = 22.539 Å, α = 90.03 °, β = 90.03 °, γ = 90.04 °
Na: neighbours 5 to 7 O at 2.23–3.04 Å
Ca: neighbours 6 O at 2.19–2.42 Å
Hf: neighbours 6 O at 2.00–2.13 Å
P: neighbours 4 O at 1.50–1.56 Å
O: neighbours 1 P at 1.50–1.56 Å, 0 to 1 Hf at 2.00–2.13 Å, 0 to 3 Na at 2.23–3.04 Å, 0 to 1 Ca at 2.19–2.42 Å
Volume 1021.3 Å³ per formula unit, formation energy -21658 kJ/mol

Na4Ca3HfP2S4O24
Space group P1 (No. 1), 114 atoms in the conventional cell
Cell: a = 8.812 Å, b = 8.891 Å, c = 22.771 Å, α = 87.25 °, β = 88.87 °, γ = 61.69 °
Na: neighbours 4 to 8 O at 2.21–2.94 Å
Ca: neighbours 6 to 7 O at 2.20–3.04 Å
Hf: neighbours 6 O at 2.00–2.19 Å
P: neighbours 4 O at 1.48–1.58 Å
S: neighbours 4 O at 1.43–1.52 Å
O: neighbours 0 to 1 S at 1.43–1.52 Å, 0 to 2 Ca at 2.20–3.04 Å, 0 to 3 Na at 2.21–2.94 Å, 0 to 1 P at 1.48–1.58 Å, 0 to 1 Hf at 2.00–2.19 Å
Volume 522.9 Å³ per formula unit, formation energy -9219 kJ/mol